# Relaxed crystal structure (computed, machine-learned potential, ±0.7 kcal/mol per atom)

### CoAlO3
Space group C2/c (No. 15), 40 atoms in the conventional cell
Cell: a = 9.087 Å, b = 8.303 Å, c = 4.942 Å, β = 98.69 °
Al ×8 at 0.3122 0.0945 0.6991; neighbours 4 O at 1.74–1.82 Å
Co ×4 at 0.5000 0.4127 0.7500; neighbours 6 O at 1.86–1.95 Å
Co ×4 at 0.5000 0.2392 0.2500; neighbours 6 O at 1.89–1.93 Å
O ×8 at 0.1103 0.0893 0.6166; neighbours 1 Al at 1.82 Å, 3 Co at 1.92–1.95 Å
O ×8 at 0.3881 0.2568 0.8962; neighbours 1 Al at 1.74 Å, 2 Co at 1.86–1.89 Å
O ×8 at 0.3674 0.0841 0.3757; neighbours 2 Al at 1.75 Å, 1 Co at 1.93 Å
Volume 46.1 Å³ per formula unit, formation energy -264 kcal/mol


# MgCo2Al2O6 polymorphs (±7 kJ/mol)

a) P1, 111.9 Å³ per formula unit, energy above the lowest 96.2 kJ/mol; a = 4.871 Å, b = 5.219 Å, c = 5.629 Å, α = 92.4 °, β = 114.1 °, γ = 116.9 °
   Mg: 5 O at 1.94–2.15 Å
   Al: 4 to 5 O at 1.77–2.10 Å
   Co: 5 O at 1.96–2.21 Å
   O: 1 to 2 Al at 1.77–2.10 Å, 1 to 2 Co at 1.96–2.21 Å, 0 to 1 Mg at 1.94–2.15 Å

b) R3, 103.1 Å³ per formula unit, energy above the lowest 0.0 kJ/mol; a = 5.021 Å, c = 14.159 Å
   Mg: 6 O at 1.98–2.22 Å
   Al: 6 O at 1.89–1.97 Å
   Co: 6 O at 2.01–2.36 Å
   O: 2 Al at 1.89–1.97 Å, 1 Mg at 1.98–2.22 Å, 2 Co at 2.01–2.36 Å

c) R-3, 102.4 Å³ per formula unit, energy above the lowest 33.0 kJ/mol; a = 4.911 Å, c = 14.707 Å
   Mg: 6 O at 2.00 Å
   Al: 6 O at 1.86–2.03 Å
   Co: 6 O at 2.06–2.21 Å
   O: 2 Al at 1.86–2.03 Å, 1 Mg at 2.00 Å, 2 Co at 2.06–2.21 Å